Relaxed crystal structure (calculated, machine-learned potential, ±0.03 eV per atom)

### Na3PS3O
Space group Cmc2_1 (No. 36), 32 atoms in the conventional cell
Cell: a = 9.449 Å, b = 11.495 Å, c = 5.876 Å
Na ×8 at 0.2989 0.8827 0.7528; neighbours 1 O at 2.25 Å, 5 S at 2.83–3.09 Å
Na ×4 at 0.0000 0.8704 0.2074; neighbours 1 O at 2.25 Å, 5 S at 2.80–3.08 Å
P ×4 at 0.0000 0.7058 0.6448; neighbours 1 O at 1.53 Å, 3 S at 2.04–2.07 Å
S ×8 at 0.6795 0.1322 0.7718; neighbours 1 P at 2.04 Å, 5 Na at 2.84–3.09 Å
S ×4 at 0.0000 0.8801 0.7309; neighbours 1 P at 2.07 Å, 5 Na at 2.80–3.08 Å
O ×4 at 0.0000 0.6968 0.3858; neighbours 1 P at 1.53 Å, 3 Na at 2.25 Å
Volume 159.6 Å³ per formula unit, formation energy −11.52 eV per formula unit


Relaxed crystal structure (±0.7 kcal/mol per atom)

Na3PSO3
Space group R3c (No. 161), 48 atoms in the conventional cell
Cell: a = 8.379 Å, c = 11.640 Å
Na ×18 at 0.3512 0.0220 0.1410; neighbours 4 O at 2.34–2.53 Å, 2 S at 2.91–2.99 Å
P ×6 at 0.3333 0.6667 0.7599; neighbours 3 O at 1.53 Å, 1 S at 2.08 Å
S ×6 at 0.3333 0.6667 0.0812; neighbours 1 P at 2.08 Å, 6 Na at 2.91–2.99 Å
O ×18 at 0.0038 0.8277 0.1327; neighbours 1 P at 1.53 Å, 4 Na at 2.34–2.53 Å
Volume 117.9 Å³ per formula unit, formation energy -398 kcal/mol
Same arrangement of atoms: Na3VSO3